## Crystal structures (calculated, ±3 kJ/mol per atom)

### Rb2Na2MgTi2O6
Space group P1 (No. 1), 13 atoms in the conventional cell
Cell: a = 5.559 Å, b = 6.168 Å, c = 6.199 Å, α = 66.35 °, β = 83.73 °, γ = 89.03 °
Rb ×1 at 0.2938 0.4664 0.2940
Rb ×1 at 0.7054 0.6488 0.5926
Na ×1 at 0.2373 0.8389 0.6037
Na ×1 at 0.7800 0.1697 0.4978
Mg ×1 at 0.8988 0.3585 0.0205
Ti ×1 at 0.7657 0.9137 0.0260
Ti ×1 at 0.3032 0.0940 0.9675
O ×1 at 0.0261 0.0270 0.7884
O ×1 at 0.4538 0.9169 0.2422
O ×1 at 0.7906 0.5615 0.1796
O ×1 at 0.9678 0.0309 0.2137
O ×1 at 0.5212 0.9472 0.8053
O ×1 at 0.2206 0.4222 0.8415
Volume 193.5 Å³ per formula unit, formation energy -2813 kJ/mol

### Na6Zr8Si7S5O48
Space group P1 (No. 1), 222 atoms in the conventional cell
Cell: a = 8.903 Å, b = 15.466 Å, c = 23.006 Å, α = 89.83 °, β = 89.86 °, γ = 89.90 °
Na: neighbours 4 to 7 O at 2.30–3.05 Å
Zr: neighbours 6 O at 1.90–2.38 Å
Si: neighbours 4 O at 1.59–1.65 Å
S: neighbours 4 O at 1.44–1.50 Å
O: neighbours 0 to 1 Si at 1.59–1.65 Å, 1 Zr at 1.90–2.38 Å, 0 to 2 Na at 2.30–3.05 Å, 0 to 1 S at 1.44–1.50 Å
Volume 1056.0 Å³ per formula unit, formation energy -20088 kJ/mol